Relaxed crystal structure (calculated, ±0.03 eV per atom)

Na2La2Nb2Si3S3O24
Space group P1 (No. 1), 108 atoms in the conventional cell
Cell: a = 8.891 Å, b = 8.973 Å, c = 23.132 Å, α = 92.72 °, β = 91.26 °, γ = 118.49 °
Na: neighbours 5 to 6 O at 2.20–2.88 Å
La: neighbours 6 to 7 O at 2.20–3.10 Å
Nb: neighbours 5 to 6 O at 1.83–2.30 Å
Si: neighbours 4 O at 1.56–1.75 Å
S: neighbours 4 O at 1.43–1.53 Å
O: neighbours 0 to 1 Si at 1.56–1.75 Å, 0 to 2 La at 2.20–3.10 Å, 0 to 1 S at 1.43–1.53 Å, 0 to 2 Na at 2.20–2.88 Å, 0 to 1 Nb at 1.83–2.30 Å
Volume 539.3 Å³ per formula unit, formation energy -91.44 eV per formula unit